Relaxed crystal structures (calculated, from a machine-learned potential, ±0.05 eV/atom)

### FeH10NS2O11
Space group P2_1/c (No. 14), 100 atoms in the conventional cell
Cell: a = 11.558 Å, b = 11.810 Å, c = 8.666 Å, β = 104.66 °
Fe ×4 at 0.3770 0.3427 0.9344; neighbours 6 O at 1.84–2.12 Å
H ×4 at 0.3300 0.5436 0.4576; neighbours 1 N at 1.03 Å
H ×4 at 0.2639 0.5062 0.2697; neighbours 1 N at 1.02 Å
H ×4 at 0.3722 0.4246 0.3787; neighbours 1 N at 1.05 Å
H ×4 at 0.4047 0.5525 0.3130; neighbours 1 N at 1.02 Å
H ×4 at 0.1560 0.5520 0.0301
H ×4 at 0.1055 0.5578 0.0686
H ×4 at 0.8276 0.2427 0.1456
H ×4 at 0.4782 0.1990 0.8208; neighbours 1 O at 0.97 Å
H ×4 at 0.8079 0.2139 0.0666
H ×4 at 0.0106 0.2244 0.0839; neighbours 1 O at 0.97 Å
S ×4 at 0.6054 0.4553 0.1977; neighbours 4 O at 1.44–1.51 Å
S ×4 at 0.1945 0.2181 0.0936; neighbours 4 O at 1.42–1.57 Å
N ×4 at 0.3427 0.5082 0.3546; neighbours 4 H at 1.02–1.05 Å
O ×4 at 0.5511 0.5677 0.2244; neighbours 1 S at 1.51 Å, 1 Fe at 2.07 Å
O ×4 at 0.6814 0.4108 0.3425; neighbours 1 S at 1.44 Å
O ×4 at 0.6680 0.4831 0.0732; neighbours 1 S at 1.48 Å, 1 Fe at 2.12 Å
O ×4 at 0.5070 0.3739 0.1355; neighbours 1 S at 1.48 Å, 1 Fe at 2.03 Å
O ×4 at 0.0693 0.2778 0.0654; neighbours 1 H at 0.97 Å, 1 S at 1.57 Å
O ×4 at 0.2715 0.3150 0.0828; neighbours 1 S at 1.47 Å, 1 Fe at 2.01 Å
O ×4 at 0.2204 0.1751 0.2565; neighbours 1 S at 1.46 Å, 1 Fe at 2.07 Å
O ×4 at 0.1891 0.1330 0.9759; neighbours 1 S at 1.42 Å
O ×4 at 0.4400 0.2035 0.9081; neighbours 1 H at 0.97 Å, 1 Fe at 1.84 Å
O ×4 at 0.0592 0.9505 0.1871; neighbours 1 O at 1.20 Å
O ×4 at 0.0043 0.5307 0.3084; neighbours 1 O at 1.20 Å
Volume 286.1 Å³ per formula unit, formation energy -0.916 eV/atom

### FeH8NS2O10
Space group P1 (No. 1), 22 atoms in the conventional cell
Cell: a = 4.509 Å, b = 5.589 Å, c = 8.539 Å, α = 100.46 °, β = 97.82 °, γ = 96.54 °
Fe ×1 at 0.9942 0.9981 0.0001; neighbours 6 O at 1.97–2.02 Å
H ×1 at 0.9488 0.3510 0.8363; neighbours 1 O at 0.98 Å
H ×1 at 0.0325 0.6464 0.1671; neighbours 1 O at 0.99 Å
H ×1 at 0.6262 0.3018 0.8910; neighbours 1 O at 0.97 Å
H ×1 at 0.3651 0.7015 0.1235; neighbours 1 O at 0.97 Å
H ×1 at 0.1868 0.9020 0.5106; neighbours 1 N at 1.02 Å
H ×1 at 0.0894 0.1760 0.5704; neighbours 1 N at 1.02 Å
H ×1 at 0.9450 0.0163 0.3863; neighbours 1 N at 1.02 Å
H ×1 at 0.8365 0.9221 0.5487; neighbours 1 N at 1.02 Å
S ×1 at 0.5889 0.2918 0.2320; neighbours 4 O at 1.43–1.51 Å
S ×1 at 0.3942 0.7061 0.7670; neighbours 4 O at 1.44–1.50 Å
N ×1 at 0.0122 0.0034 0.5033; neighbours 4 H at 1.02 Å
O ×1 at 0.8093 0.2330 0.8737; neighbours 2 H at 0.97–0.98 Å, 1 Fe at 2.02 Å
O ×1 at 0.1719 0.7605 0.1259; neighbours 2 H at 0.97–0.99 Å, 1 Fe at 2.02 Å
O ×1 at 0.7944 0.1035 0.1878; neighbours 1 S at 1.51 Å, 1 Fe at 1.97 Å
O ×1 at 0.1931 0.8936 0.8125; neighbours 1 S at 1.49 Å, 1 Fe at 1.97 Å
O ×1 at 0.7504 0.5386 0.2492; neighbours 1 S at 1.46 Å
O ×1 at 0.2303 0.4592 0.7475; neighbours 1 S at 1.46 Å
O ×1 at 0.4715 0.2457 0.3727; neighbours 1 S at 1.43 Å
O ×1 at 0.5064 0.7508 0.6232; neighbours 1 S at 1.44 Å
O ×1 at 0.3449 0.2569 0.0871; neighbours 1 S at 1.51 Å, 1 Fe at 1.98 Å
O ×1 at 0.6441 0.7357 0.9073; neighbours 1 S at 1.50 Å, 1 Fe at 2.00 Å
Volume 207.5 Å³ per formula unit, formation energy -1.249 eV/atom

### Fe3H10NS2O14
Space group R3m (No. 160), 90 atoms in the conventional cell
Cell: a = 7.290 Å, c = 17.279 Å
Fe ×9 at 0.4996 0.9992 0.5009; neighbours 6 O at 1.97–2.07 Å
H ×9 at 0.9243 0.0757 0.9804; neighbours 1 N at 1.02 Å
H ×9 at 0.8002 0.1998 0.8847; neighbours 1 O at 0.97 Å
H ×9 at 0.5268 0.0536 0.7756; neighbours 1 O at 0.97 Å
H ×3 at 0.6667 0.3333 0.3924; neighbours 1 N at 1.01 Å
S ×3 at 0.6667 0.3333 0.0260; neighbours 4 O at 1.46–1.48 Å
S ×3 at 0.6667 0.3333 0.6412; neighbours 4 O at 1.46–1.48 Å
N ×3 at 0.6667 0.3333 0.3337; neighbours 4 H at 1.01 Å
O ×9 at 0.7770 0.2230 0.0550; neighbours 1 S at 1.48 Å, 1 Fe at 2.07 Å
O ×3 at 0.6667 0.3333 0.9416; neighbours 1 S at 1.46 Å
O ×9 at 0.8717 0.1283 0.8637; neighbours 1 H at 0.97 Å, 2 Fe at 1.97 Å
O ×9 at 0.4610 0.9220 0.8049; neighbours 1 H at 0.97 Å, 2 Fe at 1.98 Å
O ×3 at 0.6667 0.3333 0.7255; neighbours 1 S at 1.46 Å
O ×9 at 0.5563 0.1126 0.6122; neighbours 1 S at 1.48 Å, 1 Fe at 2.05 Å
Volume 265.1 Å³ per formula unit, formation energy -1.332 eV/atom

### FeH20N2S2O14
Space group P2_1/c (No. 14), 78 atoms in the conventional cell
Cell: a = 6.279 Å, b = 12.334 Å, c = 9.105 Å, β = 106.65 °
Fe ×2 at 0.5000 0.0000 0.0000; neighbours 6 O at 2.09–2.14 Å
H ×4 at 0.3096 0.3293 0.9279; neighbours 1 N at 1.02 Å
H ×4 at 0.1116 0.2908 0.7680; neighbours 1 N at 1.02 Å
H ×4 at 0.0476 0.3201 0.9301; neighbours 1 N at 1.03 Å
H ×4 at 0.1258 0.4199 0.8297; neighbours 1 N at 1.03 Å
H ×4 at 0.1755 0.0871 0.7731; neighbours 1 O at 0.98 Å
H ×4 at 0.3998 0.1174 0.7385; neighbours 1 O at 0.97 Å
H ×4 at 0.5594 0.1000 0.2688; neighbours 1 O at 0.98 Å
H ×4 at 0.5068 0.1915 0.1448; neighbours 1 O at 0.98 Å
H ×4 at 0.1594 0.9390 0.0969; neighbours 1 O at 0.98 Å
H ×4 at 0.1726 0.8529 0.9750; neighbours 1 O at 0.98 Å
S ×4 at 0.7658 0.1295 0.5866; neighbours 4 O at 1.46–1.49 Å
N ×4 at 0.1483 0.3397 0.8626; neighbours 4 H at 1.02 Å
O ×4 at 0.9137 0.2218 0.5777; neighbours 1 S at 1.49 Å
O ×4 at 0.7200 0.0648 0.4469; neighbours 1 S at 1.46 Å
O ×4 at 0.8828 0.0618 0.7199; neighbours 1 S at 1.48 Å
O ×4 at 0.5574 0.1723 0.6094; neighbours 1 S at 1.48 Å
O ×4 at 0.3302 0.1079 0.8204; neighbours 2 H at 0.97 Å, 1 Fe at 2.14 Å
O ×4 at 0.4692 0.1171 0.1643; neighbours 2 H at 0.98 Å, 1 Fe at 2.13 Å
O ×4 at 0.1981 0.9295 0.0012; neighbours 2 H at 0.98 Å, 1 Fe at 2.09 Å
Volume 337.8 Å³ per formula unit, formation energy -1.133 eV/atom